Relaxed crystal structures (calculated, ±3 kJ/mol per atom)

Na9Zn4Ta2P9O36
Space group P1 (No. 1), 120 atoms in the conventional cell
Cell: a = 8.783 Å, b = 12.496 Å, c = 15.287 Å, α = 114.00 °, β = 106.57 °, γ = 90.14 °
Na: neighbours 5 to 10 O at 2.21–3.05 Å
Ta: neighbours 6 O at 1.89–2.08 Å
Zn: neighbours 5 to 6 O at 1.95–2.32 Å
P: neighbours 4 O at 1.48–1.63 Å
O: neighbours 1 P at 1.48–1.63 Å, 0 to 1 Ta at 1.89–2.08 Å, 0 to 3 Na at 2.21–3.05 Å, 0 to 1 Zn at 1.95–2.32 Å
Volume 727.8 Å³ per formula unit, formation energy -14621 kJ/mol

---

Ti17N6O24
Space group P2_1/m (No. 11), 94 atoms in the conventional cell
Cell: a = 7.575 Å, b = 9.887 Å, c = 14.432 Å, β = 97.55 °
Ti ×4 at 0.3555 0.4304 0.4208; neighbours 5 O at 1.73–2.22 Å, 1 N at 2.04 Å
Ti ×2 at 0.3700 0.7500 0.4654; neighbours 4 O at 1.91–2.12 Å, 2 N at 1.98–2.04 Å
Ti ×4 at 0.3099 0.9375 0.2398; neighbours 5 O at 1.89–2.04 Å, 1 N at 2.05 Å
Ti ×4 at 0.1903 0.4296 0.7612; neighbours 5 O at 1.87–2.07 Å, 1 N at 1.96 Å
Ti ×2 at 0.1999 0.7500 0.8016; neighbours 2 N at 1.93 Å, 4 O at 1.97–2.13 Å
Ti ×4 at 0.9689 0.9247 0.9068; neighbours 5 O at 1.85–2.16 Å, 1 N at 1.89 Å
Ti ×4 at 0.1443 0.9278 0.5743; neighbours 5 O at 1.83–2.13 Å, 1 N at 1.97 Å
Ti ×2 at 0.0351 0.7500 0.1311; neighbours 4 O at 1.91–2.15 Å, 2 N at 1.99–2.04 Å
Ti ×2 at 0.1377 0.2500 0.5360; neighbours 4 O at 1.93–2.15 Å, 2 N at 1.97–2.03 Å
Ti ×2 at 0.5304 0.7500 0.1310; neighbours 4 O at 1.91–2.16 Å, 2 N at 1.99–2.04 Å
Ti ×4 at 0.4843 0.9245 0.9067; neighbours 5 O at 1.85–2.16 Å, 1 N at 1.89 Å
N ×2 at 0.2945 0.7500 0.1780; neighbours 4 Ti at 1.99–2.05 Å
N ×2 at 0.3711 0.2500 0.4904; neighbours 4 Ti at 1.97–2.04 Å
N ×2 at 0.2049 0.2500 0.8193; neighbours 4 Ti at 1.96–2.04 Å
N ×2 at 0.1265 0.7500 0.5122; neighbours 4 Ti at 1.97–2.04 Å
N ×2 at 0.9791 0.7500 0.8543; neighbours 3 Ti at 1.89–1.93 Å
N ×2 at 0.4477 0.7500 0.8540; neighbours 3 Ti at 1.89–1.93 Å
O ×4 at 0.3858 0.5680 0.5434; neighbours 4 Ti at 1.94–2.22 Å
O ×4 at 0.3236 0.1108 0.3031; neighbours 2 Ti at 1.73–1.94 Å
O ×4 at 0.3424 0.8791 0.3659; neighbours 3 Ti at 1.89–2.04 Å
O ×4 at 0.2795 0.0450 0.1179; neighbours 3 Ti at 1.89–2.04 Å
O ×4 at 0.2182 0.5610 0.8729; neighbours 4 Ti at 2.02–2.13 Å
O ×4 at 0.1731 0.8816 0.6984; neighbours 3 Ti at 1.83–2.07 Å
O ×4 at 0.9476 0.4357 0.7907; neighbours 4 Ti at 1.94–2.16 Å
O ×4 at 0.0005 0.3810 0.9673; neighbours 3 Ti at 1.85–2.11 Å
O ×4 at 0.1594 0.3822 0.6348; neighbours 3 Ti at 1.87–2.07 Å
O ×4 at 0.1147 0.4362 0.4589; neighbours 4 Ti at 1.96–2.15 Å
O ×4 at 0.5168 0.8811 0.0327; neighbours 3 Ti at 1.85–2.11 Å
O ×4 at 0.5522 0.9362 0.2094; neighbours 4 Ti at 1.94–2.16 Å
Volume 535.7 Å³ per formula unit, formation energy -12864 kJ/mol